CsMBr3 (P6_3/mmc), M = Sc, Ti, V, Mn, Fe and Ni (computed, ±3 kJ/mol per atom)

compound: CsScBr3, CsTiBr3, CsVBr3, CsMnBr3, CsFeBr3, CsNiBr3
a (Å): 7.709, 7.555, 7.489, 7.541, 7.501, 7.409
c (Å): 6.187, 6.352, 6.291, 6.442, 6.273, 6.184
formation energy from the elements (kJ/mol): -937, -817, -779, -813, -667, -630


CsMS2 (R-3m), M = La, Ce, Pr, Nd, Sm, Eu, Gd, Tb, Dy, Ho, Er, Tm, Yb and Lu (±0.03 eV/atom)

compound,a (Å),c (Å),volume per formula unit (Å³),M–S distance (Å),energy of formation (eV/atom)
CsLaS2,4.293,23.954,127.4,2.91,−2.160
CsCeS2,4.242,23.921,124.3,2.88,−2.151
CsPrS2,4.209,23.925,122.4,2.85,−2.126
CsNdS2,4.185,23.922,120.9,2.84,−2.129
CsSmS2,4.145,23.870,118.4,2.81,−2.122
CsEuS2,4.127,23.912,117.6,2.80,−1.891
CsGdS2,4.092,23.944,115.8,2.79,−2.127
CsTbS2,4.074,23.908,114.6,2.77,−2.138
CsDyS2,4.070,23.838,114.0,2.76,−2.153
CsHoS2,4.054,23.830,113.1,2.75,−2.154
CsErS2,4.041,23.806,112.2,2.74,−2.162
CsTmS2,4.025,23.805,111.3,2.73,−2.145
CsYbS2,4.001,23.836,110.1,2.72,−1.968
CsLuS2,3.976,23.846,108.8,2.71,−2.132